## Relaxed crystal structures (computed, ±5 kJ/mol per atom)

YNi5Ge3
Space group Pnma (No. 62), 36 atoms in the conventional cell
Cell: a = 18.987 Å, b = 3.846 Å, c = 6.772 Å
Y ×4 at 0.8554 0.2500 0.1214
Ni ×4 at 0.1128 0.7500 0.3606
Ni ×4 at 0.9869 0.2500 0.3828
Ni ×4 at 0.0033 0.2500 0.8665
Ni ×4 at 0.2002 0.2500 0.1897
Ni ×4 at 0.2074 0.2500 0.5721
Ge ×4 at 0.5861 0.2500 0.9076
Ge ×4 at 0.2626 0.2500 0.8821
Ge ×4 at 0.0762 0.2500 0.1487
Volume 123.6 Å³ per formula unit, formation energy -520 kJ/mol

Co10Ge3O16
Space group R-3m (No. 166), 87 atoms in the conventional cell
Cell: a = 5.930 Å, c = 28.806 Å
Co ×18 at 0.8369 0.6738 0.9146
Co ×3 at 0.6667 0.3333 0.8333
Co ×9 at 0.3333 0.1667 0.6667
Ge ×6 at 0.0000 0.0000 0.8108
Ge ×3 at 0.3333 0.6667 0.6667
O ×18 at 0.4973 0.5027 0.8749
O ×18 at 0.7007 0.8503 0.9622
O ×6 at 0.6667 0.3333 0.9569
O ×6 at 0.3333 0.6667 0.7943
Volume 292.4 Å³ per formula unit, formation energy -4250 kJ/mol

Ag2Mo2O7
Space group P2_1/c (No. 14), 44 atoms in the conventional cell
Cell: a = 6.108 Å, b = 13.151 Å, c = 7.824 Å, β = 110.38 °
Ag ×4 at 0.9265 0.2312 0.4651
Ag ×4 at 0.4683 0.0957 0.6046
Mo ×4 at 0.9692 0.9937 0.1984
Mo ×4 at 0.4825 0.1207 0.1034
O ×4 at 0.7584 0.1371 0.0727
O ×4 at 0.0600 0.4317 0.8918
O ×4 at 0.5593 0.1234 0.3403
O ×4 at 0.3545 0.0414 0.8455
O ×4 at 0.6651 0.7335 0.4732
O ×4 at 0.8203 0.9567 0.9151
O ×4 at 0.9043 0.1243 0.7295
Volume 147.3 Å³ per formula unit, formation energy -1619 kJ/mol

O2
Space group P-1 (No. 2), 2 atoms in the conventional cell
Cell: a = 3.201 Å, b = 3.203 Å, c = 4.105 Å, α = 101.66 °, β = 101.65 °, γ = 118.40 °
O ×2 at 0.4161 0.4094 0.8397
Volume 34.0 Å³ per formula unit, formation energy -11 kJ/mol